Crystal structures (calculated, ±0.03 eV/atom)

### V2O3F3
Space group P1 (No. 1), 24 atoms in the conventional cell
Cell: a = 5.164 Å, b = 5.171 Å, c = 13.007 Å, α = 88.74 °, β = 89.43 °, γ = 60.13 °
V ×1 at 0.9679 0.0031 0.5109; neighbours 3 O at 1.60–2.22 Å, 3 F at 1.91–1.95 Å
V ×1 at 0.0182 0.9530 0.0028; neighbours 3 O at 1.63–2.23 Å, 3 F at 1.91–1.96 Å
V ×1 at 0.6646 0.6599 0.8426; neighbours 3 O at 1.61–2.01 Å, 3 F at 1.95–2.02 Å
V ×1 at 0.2875 0.3898 0.6708; neighbours 3 O at 1.63–2.20 Å, 3 F at 1.89–1.98 Å
V ×1 at 0.6397 0.7092 0.3355; neighbours 3 O at 1.61–2.20 Å, 3 F at 1.90–2.02 Å
V ×1 at 0.3217 0.3209 0.1749; neighbours 3 O at 1.61–2.01 Å, 3 F at 1.94–2.04 Å
O ×1 at 0.8684 0.3843 0.9187; neighbours 2 V at 1.61–2.23 Å
O ×1 at 0.6091 0.9611 0.2476; neighbours 2 V at 1.66–1.94 Å
O ×1 at 0.2870 0.8027 0.9160; neighbours 2 V at 1.66–1.95 Å
O ×1 at 0.6884 0.0801 0.5841; neighbours 2 V at 1.60–2.20 Å
O ×1 at 0.0451 0.4010 0.2506; neighbours 2 V at 1.61–2.20 Å
O ×1 at 0.9966 0.5801 0.7434; neighbours 2 V at 1.63–2.01 Å
O ×1 at 0.3559 0.8934 0.4093; neighbours 2 V at 1.61–2.22 Å
O ×1 at 0.0880 0.6733 0.0799; neighbours 2 V at 1.63–2.01 Å
O ×1 at 0.2596 0.6434 0.5844; neighbours 2 V at 1.66–1.95 Å
F ×1 at 0.4218 0.0042 0.7444; neighbours 2 V at 1.98–2.02 Å
F ×1 at 0.5735 0.4165 0.7526; neighbours 2 V at 1.89–1.96 Å
F ×1 at 0.7753 0.3166 0.4101; neighbours 2 V at 1.91–2.02 Å
F ×1 at 0.2446 0.0838 0.0799; neighbours 2 V at 1.92–1.94 Å
F ×1 at 0.1055 0.2403 0.5797; neighbours 2 V at 1.92–1.93 Å
F ×1 at 0.4586 0.5556 0.2470; neighbours 2 V at 1.90–1.94 Å
F ×1 at 0.6699 0.2439 0.0800; neighbours 2 V at 1.96–2.04 Å
F ×1 at 0.9308 0.7318 0.4182; neighbours 2 V at 1.91–1.95 Å
F ×1 at 0.7224 0.9518 0.9165; neighbours 2 V at 1.91–1.95 Å
Volume 100.4 Å³ per formula unit, formation energy -2.658 eV/atom

### V3O5F
Space group Pmn2_1 (No. 31), 18 atoms in the conventional cell
Cell: a = 2.972 Å, b = 4.526 Å, c = 13.560 Å
V ×2 at 0.5000 0.7107 0.0017; neighbours 6 O at 1.92–2.03 Å
V ×2 at 0.5000 0.7928 0.3442; neighbours 5 O at 1.72–1.97 Å, 1 F at 2.21 Å
V ×2 at 0.5000 0.7863 0.6590; neighbours 4 O at 1.82–1.88 Å, 2 F at 2.05 Å
O ×2 at 0.0000 0.9493 0.2648; neighbours 3 V at 1.87–1.97 Å
O ×2 at 0.0000 0.9698 0.6003; neighbours 3 V at 1.88–1.97 Å
O ×2 at 0.0000 0.9345 0.9324; neighbours 3 V at 1.72–2.03 Å
O ×2 at 0.5000 0.4829 0.5707; neighbours 3 V at 1.82–1.96 Å
O ×2 at 0.5000 0.4332 0.8949; neighbours 3 V at 1.92 Å
F ×2 at 0.5000 0.4379 0.2320; neighbours 3 V at 2.05–2.21 Å
Volume 91.2 Å³ per formula unit, formation energy -2.611 eV/atom

### VOF2
Space group Cc (No. 9), 16 atoms in the conventional cell
Cell: a = 8.987 Å, b = 5.131 Å, c = 5.275 Å, β = 123.10 °
V ×4 at 0.2189 0.7389 0.9683; neighbours 2 O at 1.60–2.25 Å, 4 F at 1.93 Å
O ×4 at 0.0113 0.6759 0.7589; neighbours 2 V at 1.60–2.25 Å
F ×4 at 0.2215 0.0593 0.7797; neighbours 2 V at 1.93 Å
F ×4 at 0.7982 0.0545 0.7430; neighbours 2 V at 1.93 Å
Volume 50.9 Å³ per formula unit, formation energy -2.864 eV/atom

### V4O7F5
Space group P1 (No. 1), 16 atoms in the conventional cell
Cell: a = 5.054 Å, b = 5.228 Å, c = 7.318 Å, α = 86.00 °, β = 89.56 °, γ = 89.77 °
V ×1 at 0.4709 0.5297 0.5242; neighbours 4 O at 1.61–2.18 Å, 2 F at 1.86–2.08 Å
V ×1 at 0.5382 0.5301 0.0258; neighbours 4 O at 1.61–2.23 Å, 2 F at 1.90–1.91 Å
V ×1 at 0.0231 0.0292 0.5155; neighbours 3 O at 1.64–1.95 Å, 3 F at 1.89–2.11 Å
V ×1 at 0.0337 0.0169 0.0080; neighbours 3 O at 1.61–2.14 Å, 3 F at 1.91–1.94 Å
O ×1 at 0.6970 0.7893 0.9531; neighbours 2 V at 1.63–2.14 Å
O ×1 at 0.5998 0.4957 0.2421; neighbours 2 V at 1.61–2.18 Å
O ×1 at 0.3999 0.5043 0.7397; neighbours 2 V at 1.61–2.23 Å
O ×1 at 0.2912 0.7826 0.4473; neighbours 2 V at 1.67–1.95 Å
O ×1 at 0.2897 0.1915 0.0358; neighbours 2 V at 1.61–2.17 Å
O ×1 at 0.2040 0.2820 0.4488; neighbours 2 V at 1.65–1.98 Å
O ×1 at 0.0796 0.9979 0.7363; neighbours 2 V at 1.64–2.01 Å
F ×1 at 0.8983 0.9935 0.2527; neighbours 2 V at 1.91–2.05 Å
F ×1 at 0.7981 0.6894 0.5416; neighbours 2 V at 1.86–2.11 Å
F ×1 at 0.7884 0.2935 0.9414; neighbours 2 V at 1.90–1.94 Å
F ×1 at 0.6924 0.1936 0.5374; neighbours 2 V at 1.89–2.08 Å
F ×1 at 0.1957 0.6808 0.0504; neighbours 2 V at 1.91–1.94 Å
Volume 192.9 Å³ per formula unit, formation energy -2.572 eV/atom

### V2OF5
Space group P3_1 (No. 144), 24 atoms in the conventional cell
Cell: a = 5.093 Å, c = 13.272 Å
V ×3 at 0.3585 0.3342 0.8259; neighbours 1 O at 1.62 Å, 5 F at 1.92–2.05 Å
V ×3 at 0.6627 0.0010 0.6657; neighbours 5 F at 1.89–1.96 Å, 1 O at 2.00 Å
O ×3 at 0.5719 0.2698 0.7513; neighbours 2 V at 1.62–2.00 Å
F ×3 at 0.3841 0.0529 0.2505; neighbours 2 V at 1.92–1.94 Å
F ×3 at 0.3891 0.6762 0.7513; neighbours 2 V at 1.91–1.94 Å
F ×3 at 0.9859 0.0664 0.7546; neighbours 2 V at 1.91–1.94 Å
F ×3 at 0.2780 0.0205 0.9212; neighbours 2 V at 1.92–1.96 Å
F ×3 at 0.3391 0.9296 0.5795; neighbours 2 V at 1.89–2.05 Å
Volume 99.4 Å³ per formula unit, formation energy -3.015 eV/atom

### V4OF11
Space group P1 (No. 1), 32 atoms in the conventional cell
Cell: a = 5.069 Å, b = 5.307 Å, c = 16.893 Å, α = 83.73 °, β = 81.58 °, γ = 62.00 °
V ×1 at 0.6308 0.6237 0.1235; neighbours 5 F at 1.89–1.97 Å, 1 O at 1.99 Å
V ×1 at 0.1234 0.1255 0.6245; neighbours 6 F at 1.90–1.95 Å
V ×1 at 0.2512 0.2505 0.2493; neighbours 6 F at 1.90–1.96 Å
V ×1 at 0.7446 0.7500 0.7522; neighbours 5 F at 1.89–1.97 Å, 1 O at 1.99 Å
V ×1 at 0.8749 0.8756 0.3743; neighbours 6 F at 1.91–1.95 Å
V ×1 at 0.3885 0.3969 0.8759; neighbours 1 O at 1.62 Å, 5 F at 1.91–2.04 Å
V ×1 at 0.0025 0.0271 0.0041; neighbours 1 O at 1.62 Å, 5 F at 1.91–2.04 Å
V ×1 at 0.4989 0.5010 0.4994; neighbours 6 F at 1.90–1.95 Å
O ×1 at 0.9212 0.2917 0.0593; neighbours 2 V at 1.62–1.99 Å
O ×1 at 0.5679 0.5772 0.8405; neighbours 2 V at 1.62–1.99 Å
F ×1 at 0.8485 0.8318 0.0895; neighbours 2 V at 1.89–1.97 Å
F ×1 at 0.4286 0.8110 0.5609; neighbours 2 V at 1.90–1.95 Å
F ×1 at 0.3221 0.9461 0.1861; neighbours 2 V at 1.90–1.97 Å
F ×1 at 0.6539 0.0311 0.2837; neighbours 2 V at 1.91–1.96 Å
F ×1 at 0.3398 0.3411 0.5902; neighbours 2 V at 1.92 Å
F ×1 at 0.1288 0.5349 0.7894; neighbours 2 V at 1.90–1.96 Å
F ×1 at 0.4049 0.7770 0.0335; neighbours 2 V at 1.91–1.94 Å
F ×1 at 0.4076 0.4153 0.1597; neighbours 2 V at 1.92 Å
F ×1 at 0.9162 0.9079 0.6597; neighbours 2 V at 1.90–1.97 Å
F ×1 at 0.0981 0.7202 0.4647; neighbours 2 V at 1.91–1.95 Å
F ×1 at 0.1809 0.5588 0.3118; neighbours 2 V at 1.91–1.95 Å
F ×1 at 0.8237 0.4417 0.6881; neighbours 2 V at 1.91–1.95 Å
F ×1 at 0.0920 0.0915 0.3398; neighbours 2 V at 1.92 Å
F ×1 at 0.8985 0.2831 0.5341; neighbours 2 V at 1.92–1.94 Å
F ×1 at 0.6098 0.1986 0.9655; neighbours 2 V at 1.92–1.94 Å
F ×1 at 0.6600 0.6586 0.4082; neighbours 2 V at 1.92 Å
F ×1 at 0.8482 0.4707 0.2145; neighbours 2 V at 1.90–1.96 Å
F ×1 at 0.3562 0.9649 0.7144; neighbours 2 V at 1.92 Å
F ×1 at 0.6608 0.0623 0.8135; neighbours 2 V at 1.89–1.96 Å
F ×1 at 0.0812 0.6841 0.9430; neighbours 2 V at 1.91–2.04 Å
F ×1 at 0.5693 0.1917 0.4372; neighbours 2 V at 1.91–1.95 Å
F ×1 at 0.1671 0.1586 0.9095; neighbours 2 V at 1.91–2.04 Å
Volume 198.2 Å³ per formula unit, formation energy -3.091 eV/atom

### V2O2F3
Space group Cmcm (No. 63), 28 atoms in the conventional cell
Cell: a = 3.649 Å, b = 9.812 Å, c = 9.633 Å
V ×8 at 0.5000 0.3556 0.9414; neighbours 3 O at 1.86–2.02 Å, 3 F at 1.89–2.00 Å
O ×8 at 0.5000 0.1722 0.0373; neighbours 3 V at 1.86–2.02 Å
F ×4 at 0.5000 0.2905 0.7500; neighbours 2 V at 1.95 Å
F ×8 at 0.5000 0.4607 0.3812; neighbours 2 V at 1.89–2.00 Å
Volume 86.2 Å³ per formula unit, formation energy -2.742 eV/atom

### VO2F
Space group Cc (No. 9), 16 atoms in the conventional cell
Cell: a = 9.153 Å, b = 5.086 Å, c = 5.167 Å, β = 124.21 °
V ×4 at 1.0000 0.7551 0.2899; neighbours 4 O at 1.61–2.27 Å, 2 F at 1.90–2.04 Å
O ×4 at 0.2044 0.6743 0.5232; neighbours 2 V at 1.61–2.27 Å
O ×4 at 0.9983 0.9675 0.0448; neighbours 2 V at 1.66–1.94 Å
F ×4 at 0.9189 0.4584 0.0212; neighbours 2 V at 1.90–2.04 Å
Volume 49.7 Å³ per formula unit, formation energy -2.486 eV/atom